# Relaxed crystal structure (computed, from a machine-learned potential, ±0.7 kcal/mol per atom)

MnN4O12
Space group P-1 (No. 2), 68 atoms in the conventional cell
Cell: a = 7.019 Å, b = 11.039 Å, c = 11.549 Å, α = 78.61 °, β = 86.64 °, γ = 79.53 °
Mn ×2; neighbours 8 O at 1.90–2.48 Å
Mn ×2; neighbours 8 O at 1.90–2.46 Å
N ×2; neighbours 3 O at 1.20–1.34 Å
N ×2; neighbours 3 O at 1.20–1.35 Å
N ×2; neighbours 3 O at 1.18–1.31 Å
N ×2; neighbours 3 O at 1.19–1.36 Å
N ×2; neighbours 3 O at 1.19–1.35 Å
N ×2; neighbours 3 O at 1.18–1.31 Å
N ×2; neighbours 3 O at 1.18–1.31 Å
N ×2; neighbours 3 O at 1.17–1.32 Å
O ×2; neighbours 1 N at 1.23 Å, 1 Mn at 2.48 Å
O ×2; neighbours 1 N at 1.36 Å, 1 Mn at 1.90 Å
O ×2; neighbours 1 N at 1.23 Å, 1 Mn at 2.47 Å
O ×2; neighbours 1 N at 1.34 Å, 1 Mn at 1.92 Å
O ×2; neighbours 1 N at 1.20 Å
O ×2; neighbours 1 N at 1.20 Å
O ×2; neighbours 1 N at 1.23 Å, 1 Mn at 2.46 Å
O ×2; neighbours 1 N at 1.31 Å, 1 Mn at 1.92 Å
O ×2; neighbours 1 N at 1.19 Å
O ×2; neighbours 1 N at 1.28 Å, 1 Mn at 2.03 Å
O ×2; neighbours 1 N at 1.31 Å, 1 Mn at 1.93 Å
O ×2; neighbours 1 N at 1.23 Å, 1 Mn at 2.40 Å
O ×2; neighbours 1 N at 1.19 Å
O ×2; neighbours 1 N at 1.28 Å, 1 Mn at 2.04 Å
O ×2; neighbours 1 N at 1.35 Å, 1 Mn at 1.92 Å
O ×2; neighbours 1 N at 1.28 Å, 1 Mn at 2.04 Å
O ×2; neighbours 1 N at 1.18 Å
O ×2; neighbours 1 N at 1.18 Å
O ×2; neighbours 1 N at 1.31 Å, 1 Mn at 1.92 Å
O ×2; neighbours 1 N at 1.28 Å, 1 Mn at 2.08 Å
O ×2; neighbours 1 N at 1.32 Å, 1 Mn at 1.91 Å
O ×2; neighbours 1 N at 1.18 Å
O ×2; neighbours 1 N at 1.35 Å, 1 Mn at 1.90 Å
O ×2; neighbours 1 N at 1.17 Å
Volume 215.6 Å³ per formula unit, formation energy -147 kcal/mol